## Coordination of Ga by S alone, 377 crystal sites (calculated)

neighbours	share
4	85%
6	11%
3	3%
other	1%

* * *

## Coordination of Ga by Se alone, 281 crystal sites

4: share 90%. 6: share 5%. 3: share 4%. other: share 1%.

* * *

## Coordination of Ga by Te alone, 152 crystal sites

| neighbours | share |
| --- | --- |
| 4 | 85% |
| 6 | 14% |
| other | 1% |

* * *

## Coordination of Gd by F alone, 23 crystal sites

neighbours,share
8,43%
9,35%
6,13%
14,4%
7,4%

* * *

## Coordination of Gd by Se alone, 40 crystal sites

- 6: share 55%
- 7: share 5%
- 8: share 35%
- 9: share 5%

* * *

## Coordination of Ge by N alone, 243 crystal sites

neighbours,share
2,4%
3,5%
4,88%
5,2%
other,1%